Lowest-energy products of mixtures of solids, 0 K (computed, from a machine-learned potential)

PrF3 + 4 Al -> AlF3 + PrAl3
Formation energies (kJ/mol): PrF3 -1700; Al 0; AlF3 -1515; PrAl3 -194.
ΔE = 1×(-1515) + 1×(-194) − 1×(-1700) − 4×(0) = -9 ± 15 kJ/mol

WF6 + 3 Ni -> W + 3 NiF2
Formation energies (kJ/mol): WF6 -1794; Ni 0; W 0; NiF2 -660.
ΔE = 1×(0) + 3×(-660) − 1×(-1794) − 3×(0) = -186 ± 19 kJ/mol

15 PdTe2 + 10 U -> Pd9Te4 + 6 PdTe + 10 UTe2
Formation energies (kJ/mol): PdTe2 -106.4; U 0.0; Pd9Te4 -466.0; PdTe -75.0; UTe2 -310.6.
ΔE = 1×(-466.0) + 6×(-75.0) + 10×(-310.6) − 15×(-106.4) − 10×(0.0) ≈ -2426 ± 150 kJ/mol

CeBr3 + OsBr4: no products of lower energy found

4 TaBr5 + 5 Th -> 4 Ta + 5 ThBr4
Formation energies (kJ/mol): TaBr5 -580.0; Th 0.0; Ta 0.0; ThBr4 -946.4.
ΔE = 4×(0.0) + 5×(-946.4) − 4×(-580.0) − 5×(0.0) ≈ -2412 ± 60 kJ/mol

3 CCl4 + 3 PCl3 -> C + 2 CCl3 + 3 PCl5
Formation energies (kJ/mol): CCl4 -142; PCl3 -319; C 0; CCl3 -111; PCl5 -437.
ΔE = 1×(0) + 2×(-111) + 3×(-437) − 3×(-142) − 3×(-319) = -150 ± 50 kJ/mol

GeI4 + RhI3: no products of lower energy found

AlCl3 + Gd -> Al + GdCl3
Formation energies (kJ/mol): AlCl3 -711; Gd 0; Al 0; GdCl3 -1016.
ΔE = 1×(0) + 1×(-1016) − 1×(-711) − 1×(0) = -305 ± 10 kJ/mol

Nb2O5 + Tb2O3 -> 2 TbNbO4
Formation energies (kJ/mol): Nb2O5 -1919; Tb2O3 -1860; TbNbO4 -1990.
ΔE = 2×(-1990) − 1×(-1919) − 1×(-1860) = -201 ± 19 kJ/mol

2 AsBr3 + 3 Cd -> 2 As + 3 CdBr2
Formation energies (kJ/mol): AsBr3 -186.5; Cd 0.0; As 0.0; CdBr2 -305.3.
ΔE = 2×(0.0) + 3×(-305.3) − 2×(-186.5) − 3×(0.0) ≈ -543 ± 20 kJ/mol

PrF3 + U: no products of lower energy found
2 BCl3 + 3 Sn = 2 B + 3 SnCl2   -27 ± 5 kcal/mol
NbCl5 + MnCl2: no products of lower energy found
TmCl3 + HCl: no products of lower energy found
Tc2O7 + TiO2: no products of lower energy found
3 PdO + 2 Tb = 3 Pd + Tb2O3   -363 ± 4 kcal/mol
SmF3 + BF3: no products of lower energy found
HfBr4 + CoBr2: no products of lower energy found

PrF3 + IrF3: no products of lower energy found

CaO + Lu2O3: no products of lower energy found

PrF3 + SrF2: no products of lower energy found

TiF4 + FeF2: no products of lower energy found

BI3 + BiI3: no products of lower energy found

3 MnF2 + 2 Pr = 3 Mn + 2 PrF3
Formation energies (kcal/mol): MnF2 -206.8; Pr 0.0; Mn 0.0; PrF3 -406.3.
ΔE = 3×(0.0) + 2×(-406.3) − 3×(-206.8) − 2×(0.0) ≈ -192 ± 5 kcal/mol

Ge3N4 + 6 Be = 3 Ge + 2 Be3N2
Formation energies (kcal/mol): Ge3N4 -27.2; Be 0.0; Ge 0.0; Be3N2 -143.6.
ΔE = 3×(0.0) + 2×(-143.6) − 1×(-27.2) − 6×(0.0) ≈ -260 ± 30 kcal/mol

Cr2Te3 + BeTe: no products of lower energy found

2 BCl3 + 3 Eu = 2 B + 3 EuCl2
Formation energies (kcal/mol): BCl3 -106; Eu 0; B 0; EuCl2 -197.
ΔE = 2×(0) + 3×(-197) − 2×(-106) − 3×(0) = -379 ± 5 kcal/mol

MgTe + Bi: no products of lower energy found

PrF3 + Hf: no products of lower energy found

CoBr2 + MgBr2: no products of lower energy found

TlBr3 + HoBr3: no products of lower energy found

4 GaCl3 + 6 Cu -> Cu3Ga + 3 CuGaCl4
Formation energies (kJ/mol): GaCl3 −522.1; Cu 0.0; Cu3Ga −57.0; CuGaCl4 −689.8.
ΔE = 1×(−57.0) + 3×(−689.8) − 4×(−522.1) − 6×(0.0) ≈ −38 ± 40 kJ/mol

VF5 + 2 FeF2 -> 2 FeF3 + VF3
Formation energies (kJ/mol): VF5 −1508.4; FeF2 −714.0; FeF3 −996.5; VF3 −1222.3.
ΔE = 2×(−996.5) + 1×(−1222.3) − 1×(−1508.4) − 2×(−714.0) ≈ −279 ± 8 kJ/mol

HfF4 + Mo: no products of lower energy found

CeBr3 + GdBr3: no products of lower energy found

TaBr5 + TlBr: no products of lower energy found

PrFe4G12 (Im-3), G = P, As and Sb (±0.05 eV per atom)

| compound | a (Å) | volume per formula unit (Å³) | G–Fe distance (Å) | energy of formation (eV per formula unit) |
| --- | --- | --- | --- | --- |
| PrFe4P12 | 7.779 | 235.3 | 2.24 | -10.48 |
| PrFe4As12 | 8.268 | 282.6 | 2.35 | -7.25 |
| PrFe4Sb12 | 9.077 | 373.9 | 2.53 | -4.27 |